Crystal structure (calculated, ±3 kJ/mol per atom)

NaMg3O4
Space group Pm-3m (No. 221), 8 atoms in the conventional cell
Cell: a = 4.282 Å
Na ×1 at 0.5000 0.5000 0.5000; neighbours 6 O at 2.14 Å
Mg ×3 at 0.5000 0.0000 0.0000; neighbours 6 O at 2.14 Å
O ×3 at 0.0000 0.5000 0.5000; neighbours 2 Na at 2.14 Å, 4 Mg at 2.14 Å
O ×1 at 0.0000 0.0000 0.0000; neighbours 6 Mg at 2.14 Å
Volume 78.5 Å³ per formula unit, formation energy -1834 kJ/mol
Same arrangement of atoms: Zr4BN3, BaCa3O4, Mg3GaO4, Sr3CaO4